## Crystal structure (calculated, from a machine-learned potential, ±0.03 eV/atom)

YCCl
Space group C2/m (No. 12), 12 atoms in the conventional cell
Cell: a = 6.818 Å, b = 3.706 Å, c = 9.307 Å, β = 95.53 °
Y ×4 at 0.1416 0.0000 0.6597; neighbours 5 C at 2.32–2.65 Å, 3 Cl at 2.72–2.87 Å
C ×4 at 0.4262 0.0000 0.5419; neighbours 1 C at 1.33 Å, 5 Y at 2.32–2.65 Å
Cl ×4 at 0.1763 0.0000 0.1590; neighbours 3 Y at 2.72–2.87 Å
Volume 58.5 Å³ per formula unit, formation energy −1.493 eV/atom